## Relaxed crystal structure (calculated, from a machine-learned potential, ±0.03 eV/atom)

Li2FeBO4
Space group Pna2_1 (No. 33), 32 atoms in the conventional cell
Cell: a = 9.962 Å, b = 4.838 Å, c = 6.072 Å
Li ×4 at 0.5843 0.1760 0.8683; neighbours 4 O at 1.90–2.02 Å
Li ×4 at 0.6560 0.6752 0.1164; neighbours 4 O at 1.88–2.00 Å
Fe ×4 at 0.6602 0.6730 0.6195; neighbours 4 O at 1.85–1.89 Å
B ×4 at 0.5916 0.1730 0.3672; neighbours 4 O at 1.48 Å
O ×4 at 0.5541 0.7642 0.8612; neighbours 1 B at 1.48 Å, 1 Fe at 1.86 Å, 2 Li at 1.90–2.02 Å
O ×4 at 0.6052 0.8666 0.3731; neighbours 1 B at 1.49 Å, 1 Fe at 1.85 Å, 2 Li at 1.88–1.90 Å
O ×4 at 0.6530 0.2888 0.5704; neighbours 1 B at 1.49 Å, 1 Fe at 1.88 Å, 2 Li at 2.00 Å
O ×4 at 0.6591 0.2775 0.1660; neighbours 1 B at 1.48 Å, 1 Fe at 1.89 Å, 2 Li at 1.95–2.02 Å
Volume 73.2 Å³ per formula unit, formation energy -2.277 eV/atom